Crystal structures (computed, from a machine-learned potential, ±0.05 eV per atom)

### LiMg6MnO8
Space group P4/mmm (No. 123), 16 atoms in the conventional cell
Cell: a = 4.152 Å, c = 8.364 Å
Li ×1 at 0.0000 0.0000 0.0000; neighbours 6 O at 2.08–2.14 Å
Mg ×1 at 0.5000 0.5000 0.5000; neighbours 6 O at 2.08–2.19 Å
Mg ×1 at 0.0000 0.0000 0.5000; neighbours 6 O at 2.04–2.08 Å
Mg ×4 at 0.0000 0.5000 0.7543; neighbours 6 O at 2.06–2.13 Å
Mn ×1 at 0.5000 0.5000 0.0000; neighbours 6 O at 1.99–2.08 Å
O ×2 at 0.5000 0.5000 0.7621; neighbours 1 Mn at 1.99 Å, 5 Mg at 2.08–2.19 Å
O ×2 at 0.0000 0.0000 0.7436; neighbours 5 Mg at 2.04–2.08 Å, 1 Li at 2.14 Å
O ×2 at 0.0000 0.5000 0.0000; neighbours 2 Mg at 2.06 Å, 2 Mn at 2.08 Å, 2 Li at 2.08 Å
O ×2 at 0.0000 0.5000 0.5000; neighbours 6 Mg at 2.08–2.13 Å
Volume 144.2 Å³ per formula unit, formation energy -45.77 eV per formula unit
Same arrangement of atoms: NaMg6YO8, Mg6CuNbO8, Mg6CuCrO8, Mg6CoHfO8

---

### Li2MgMn3O8
Space group P4_332 (No. 212), 56 atoms in the conventional cell
Cell: a = 8.148 Å
Li ×8 at 0.4968 0.9968 0.5032; neighbours 4 O at 1.93–1.95 Å
Mg ×4 at 0.3750 0.1250 0.8750; neighbours 6 O at 2.06 Å
Mn ×12 at 0.1250 0.3803 0.8697; neighbours 6 O at 1.87–1.93 Å
O ×24 at 0.1261 0.3922 0.0991; neighbours 2 Mn at 1.87–1.90 Å, 1 Li at 1.95 Å, 1 Mg at 2.06 Å
O ×8 at 0.3664 0.6336 0.1336; neighbours 3 Mn at 1.93 Å, 1 Li at 1.93 Å
Volume 135.2 Å³ per formula unit, formation energy -31.28 eV per formula unit
Same arrangement of atoms: Li2NiTi3O8, Li2CoMn3O8, Li2Fe3SbO8, Li2Ni3BiO8

---

### LiMg2Mn3O8
Space group Cm (No. 8), 28 atoms in the conventional cell
Cell: a = 10.247 Å, b = 5.724 Å, c = 5.805 Å, β = 124.13 °
Li ×2 at 0.1091 0.0000 0.8691; neighbours 4 O at 1.92–2.03 Å
Mg ×2 at 0.3879 0.5000 0.1269; neighbours 4 O at 1.94–2.00 Å
Mg ×2 at 0.0016 0.5000 0.5028; neighbours 6 O at 2.03–2.08 Å
Mn ×4 at 0.2521 0.7532 0.5018; neighbours 6 O at 1.88–1.94 Å
Mn ×2 at 0.0004 0.5000 0.9984; neighbours 6 O at 1.91–2.21 Å
O ×2 at 0.2588 0.5000 0.2869; neighbours 3 Mn at 1.94–2.20 Å, 1 Mg at 2.00 Å
O ×2 at 0.2430 0.5000 0.7157; neighbours 2 Mn at 1.94 Å, 2 Mg at 1.98–2.05 Å
O ×4 at 0.0252 0.7293 0.2622; neighbours 2 Mn at 1.92 Å, 2 Mg at 1.94–2.03 Å
O ×4 at 0.4731 0.7690 0.7379; neighbours 2 Mn at 1.88–1.91 Å, 1 Li at 1.92 Å, 1 Mg at 2.04 Å
O ×2 at 0.2574 0.0000 0.2886; neighbours 2 Mn at 1.90 Å, 1 Li at 2.02 Å, 1 Mg at 2.08 Å
O ×2 at 0.2409 0.0000 0.7078; neighbours 3 Mn at 1.90–2.21 Å, 1 Li at 2.03 Å
Volume 140.9 Å³ per formula unit, formation energy -33.01 eV per formula unit

---

### LiMg14Mo
Space group P-6m2 (No. 187), 16 atoms in the conventional cell
Cell: a = 6.277 Å, c = 9.991 Å
Li ×1 at 0.6667 0.3333 0.0000; neighbours 12 Mg at 3.12–3.14 Å
Mg ×3 at 0.6707 0.8354 0.0000; neighbours 10 Mg at 3.07–3.18 Å, 2 Li at 3.14 Å
Mg ×3 at 0.6659 0.8330 0.5000; neighbours 10 Mg at 3.04–3.15 Å, 2 Mo at 3.14 Å
Mg ×6 at 0.8269 0.1731 0.2591; neighbours 1 Mo at 2.97 Å, 10 Mg at 3.02–3.26 Å, 1 Li at 3.12 Å
Mg ×2 at 0.3333 0.6667 0.2468; neighbours 12 Mg at 3.07–3.14 Å
Mo ×1 at 0.6667 0.3333 0.5000; neighbours 12 Mg at 2.97–3.14 Å
Volume 340.9 Å³ per formula unit, formation energy 1.65 eV per formula unit
Same arrangement of atoms: KMg14Nb, Mg14YZr, Mg14CeCu, Mg14TiCd

---

### LiMg6Mo
Space group P4/mmm (No. 123), 8 atoms in the conventional cell
Cell: a = 6.073 Å, c = 4.335 Å
Li ×1 at 0.0000 0.0000 0.0000; neighbours 12 Mg at 3.04–3.13 Å
Mg ×2 at 0.0000 0.5000 0.0000; neighbours 2 Mo at 3.04 Å, 2 Li at 3.04 Å, 8 Mg at 3.05 Å
Mg ×4 at 0.2635 0.2635 0.5000; neighbours 8 Mg at 2.87–3.20 Å, 2 Mo at 2.97 Å, 2 Li at 3.13 Å
Mo ×1 at 0.5000 0.5000 0.0000; neighbours 12 Mg at 2.97–3.04 Å
Volume 159.9 Å³ per formula unit, formation energy 1.29 eV per formula unit
Same arrangement of atoms: LiMg6W, LiMg6V

---

### LiMgN
Space group F-43m (No. 216), 12 atoms in the conventional cell
Cell: a = 4.954 Å
Li ×4 at 0.2500 0.2500 0.2500; neighbours 4 N at 2.15 Å
Mg ×4 at 0.7500 0.7500 0.7500; neighbours 4 N at 2.15 Å
N ×4 at 0.0000 0.5000 0.5000; neighbours 4 Li at 2.15 Å, 4 Mg at 2.15 Å
Volume 30.4 Å³ per formula unit, formation energy -2.32 eV per formula unit
Same arrangement of atoms: CaHF, PuOF

* * *

Polymorphs of LiMg2 (±1.9 kJ/mol)

A) I4/mmm, 62.4 Å³ per formula unit, relative energy 0.0 kJ/mol; a = 3.446 Å, c = 10.511 Å
   Li (0.000, 0.000, 0.500): 8 Mg at 2.96 Å
   Mg (0.000, 0.000, 0.841): 4 Li at 2.96 Å, 9 Mg at 3.09–3.45 Å
B) Cm, 64.8 Å³ per formula unit, relative energy 7.8 kJ/mol; a = 11.459 Å, b = 3.178 Å, c = 7.377 Å, β = 105.1 °
   Li (0.387, 0.000, 0.275): 8 Mg at 3.07–3.15 Å, 4 Li at 3.12–3.18 Å
   Li (0.054, 0.000, 0.607): 8 Mg at 3.08–3.16 Å, 4 Li at 3.12–3.18 Å
   Mg (0.001, 0.000, 0.007): 3 Li at 3.07–3.16 Å, 9 Mg at 3.12–3.18 Å
   Mg (0.169, 0.500, 0.339): 5 Li at 3.09–3.14 Å, 7 Mg at 3.11–3.18 Å
   Mg (0.337, 0.000, 0.667): 4 Li at 3.08–3.16 Å, 8 Mg at 3.11–3.18 Å
   Mg (0.219, 0.500, 0.938): 4 Li at 3.11–3.15 Å, 8 Mg at 3.12–3.18 Å
C) P-62m, 64.8 Å³ per formula unit, relative energy 7.6 kJ/mol; a = 5.454 Å, c = 5.034 Å
   Li (0.667, 0.333, 0.000): 9 Mg at 3.10–3.15 Å, 3 Li at 3.15 Å
   Mg (0.662, 0.000, 0.500): 4 Li at 3.10 Å, 8 Mg at 3.12–3.19 Å
   Mg (0.000, 0.000, 0.000): 6 Mg at 3.12 Å, 6 Li at 3.15 Å
D) C2/c, 64.7 Å³ per formula unit, relative energy 6.4 kJ/mol; a = 9.400 Å, b = 5.453 Å, c = 5.946 Å, β = 121.9 °
   Li (0.500, 0.585, 0.250): 10 Mg at 3.10–3.15 Å, 2 Li at 3.11 Å
   Mg (0.668, 0.915, 0.750): 7 Mg at 3.10–3.16 Å, 5 Li at 3.10–3.15 Å
E) P-6m2, 65.1 Å³ per formula unit, relative energy 8.8 kJ/mol; a = 3.149 Å, c = 15.170 Å
   Li (0.333, 0.667, 0.165): 6 Mg at 3.07–3.10 Å, 6 Li at 3.15 Å
   Mg (0.333, 0.667, 0.500): 12 Mg at 3.15–3.18 Å
   Mg (0.667, 0.333, 0.328): 3 Li at 3.07 Å, 9 Mg at 3.15–3.18 Å
   Mg (0.667, 0.333, 0.000): 6 Li at 3.10 Å, 6 Mg at 3.15 Å
F) Cmcm, 62.8 Å³ per formula unit, relative energy 2.9 kJ/mol; a = 3.496 Å, b = 14.650 Å, c = 4.904 Å
   Li (0.500, 0.583, 0.250): 8 Mg at 2.94–3.01 Å
   Mg (0.500, 0.920, 0.250): 6 Li at 2.97–3.01 Å, 8 Mg at 3.10–3.50 Å
   Mg (0.000, 0.745, 0.250): 2 Li at 2.94 Å, 10 Mg at 3.02–3.50 Å